Relaxed crystal structures (computed, ±0.05 eV/atom)

### ErTmHg2
Space group Fm-3m (No. 225), 16 atoms in the conventional cell
Cell: a = 7.248 Å
Er ×4 at 0.0000 0.5000 0.5000; neighbours 8 Hg at 3.14 Å, 6 Tm at 3.62 Å
Tm ×4 at 0.0000 0.0000 0.5000; neighbours 8 Hg at 3.14 Å, 6 Er at 3.62 Å
Hg ×8 at 0.2500 0.7500 0.2500; neighbours 4 Tm at 3.14 Å, 4 Er at 3.14 Å
Volume 95.2 Å³ per formula unit, formation energy -0.646 eV/atom
Same arrangement of atoms: CaLuHg2, YHoAl2, CePmZn2, NdHoZn2

### SrMo4H4O15
Space group Pbcn (No. 60), 192 atoms in the conventional cell
Cell: a = 19.211 Å, b = 7.529 Å, c = 15.438 Å
Sr ×8 at 0.4672 0.6250 0.1189; neighbours 9 O at 2.56–2.80 Å
Mo ×8 at 0.6130 0.8752 0.9741; neighbours 6 O at 1.70–2.33 Å
Mo ×8 at 0.6045 0.9689 0.1817; neighbours 5 O at 1.71–2.21 Å
Mo ×8 at 0.7458 0.1560 0.1110; neighbours 6 O at 1.74–2.32 Å
Mo ×8 at 0.7550 0.1643 0.3223; neighbours 6 O at 1.71–2.21 Å
H ×8 at 0.6165 0.5433 0.2179; neighbours 1 O at 0.98 Å
H ×8 at 0.5711 0.3715 0.2233; neighbours 1 O at 0.97 Å
H ×8 at 0.8870 0.9586 0.0466; neighbours 1 O at 0.97 Å
H ×8 at 0.9355 0.8068 0.0764; neighbours 1 O at 0.97 Å
O ×8 at 0.6933 0.6726 0.0282; neighbours 2 Mo at 1.74–2.33 Å
O ×8 at 0.6700 0.0306 0.0676; neighbours 3 Mo at 1.86–2.21 Å
O ×8 at 0.5755 0.8140 0.0911; neighbours 2 Mo at 1.90–2.00 Å, 1 Sr at 2.56 Å
O ×8 at 0.5613 0.0517 0.9495; neighbours 1 Mo at 1.70 Å, 1 Sr at 2.71 Å
O ×8 at 0.6902 0.9230 0.9021; neighbours 2 Mo at 1.87–1.89 Å
O ×8 at 0.5756 0.6980 0.9213; neighbours 1 Mo at 1.72 Å, 1 Sr at 2.64 Å
O ×8 at 0.6882 0.0644 0.2238; neighbours 3 Mo at 1.88–2.18 Å
O ×8 at 0.5706 0.8592 0.2692; neighbours 1 Mo at 1.71 Å, 1 Sr at 2.57 Å
O ×8 at 0.5533 0.1539 0.1696; neighbours 1 Mo at 1.72 Å
O ×8 at 0.7110 0.3685 0.1160; neighbours 2 Mo at 1.74–2.32 Å
O ×8 at 0.8073 0.1784 0.2080; neighbours 2 Mo at 1.91–2.03 Å
O ×8 at 0.7212 0.3776 0.3141; neighbours 2 Mo at 1.74–2.21 Å
O ×8 at 0.8296 0.1840 0.3815; neighbours 1 Mo at 1.71 Å, 1 Sr at 2.68 Å
O ×8 at 0.5699 0.4993 0.2316; neighbours 2 H at 0.97 Å, 2 Sr at 2.59–2.80 Å
O ×8 at 0.9343 0.9150 0.0419; neighbours 2 H at 0.97 Å, 2 Sr at 2.58–2.74 Å
Volume 279.1 Å³ per formula unit, formation energy -1.944 eV/atom

Relaxed crystal structures (±5 kJ/mol per atom)

HoErHg2
Space group Fm-3m (No. 225), 16 atoms in the conventional cell
Cell: a = 7.269 Å
Ho ×4; neighbours 8 Hg at 3.15 Å, 6 Er at 3.63 Å
Er ×4; neighbours 8 Hg at 3.15 Å, 6 Ho at 3.63 Å
Hg ×8; neighbours 4 Er at 3.15 Å, 4 Ho at 3.15 Å
Volume 96.0 Å³ per formula unit, formation energy -252 kJ/mol

---

BaCa4Cu2N4
Space group P4/ncc (No. 130), 44 atoms in the conventional cell
Cell: a = 8.189 Å, c = 12.548 Å
Ba ×4; neighbours 4 N at 2.88 Å
Ca ×16; neighbours 4 N at 2.39–2.49 Å
Cu ×8; neighbours 2 N at 1.87 Å
N ×16; neighbours 1 Cu at 1.87 Å, 4 Ca at 2.39–2.49 Å, 1 Ba at 2.88 Å
Volume 210.4 Å³ per formula unit, formation energy -716 kJ/mol

---

KMo3P2O14
Space group P2_1/m (No. 11), 40 atoms in the conventional cell
Cell: a = 8.548 Å, b = 6.388 Å, c = 10.596 Å, β = 111.83 °
K ×2; neighbours 10 O at 2.68–3.34 Å
Mo ×2; neighbours 5 O at 1.69–2.02 Å
Mo ×2; neighbours 6 O at 1.67–2.29 Å
Mo ×2; neighbours 6 O at 1.67–2.30 Å
P ×2; neighbours 4 O at 1.52 Å
P ×2; neighbours 4 O at 1.52 Å
O ×2; neighbours 1 P at 1.53 Å, 1 Mo at 2.02 Å
O ×2; neighbours 1 P at 1.52 Å, 1 Mo at 2.00 Å
O ×4; neighbours 1 Mo at 1.69 Å, 1 K at 2.68 Å
O ×4; neighbours 1 P at 1.53 Å, 1 Mo at 2.00 Å, 1 K at 2.78 Å
O ×2; neighbours 1 Mo at 1.67 Å, 1 K at 2.72 Å
O ×2; neighbours 1 P at 1.52 Å, 1 Mo at 2.01 Å
O ×4; neighbours 1 P at 1.53 Å, 1 Mo at 2.00 Å, 1 K at 2.85 Å
O ×2; neighbours 2 Mo at 1.85–1.95 Å
O ×2; neighbours 2 Mo at 1.86–1.94 Å, 2 K at 3.34 Å
O ×2; neighbours 1 P at 1.53 Å, 2 Mo at 2.29 Å
O ×2; neighbours 1 Mo at 1.67 Å, 1 K at 2.73 Å
Volume 268.5 Å³ per formula unit, formation energy -4312 kJ/mol

---

MgEu2Fe2O5
Space group Cm (No. 8), 20 atoms in the conventional cell
Cell: a = 11.405 Å, b = 3.682 Å, c = 7.501 Å, β = 100.19 °
Eu ×2; neighbours 5 O at 2.36–2.75 Å
Eu ×2; neighbours 6 O at 2.44–2.61 Å
Mg ×2; neighbours 4 O at 1.94–2.02 Å
Fe ×2; neighbours 4 O at 1.97–2.04 Å
Fe ×2; neighbours 3 O at 1.87–1.90 Å
O ×2; neighbours 1 Fe at 1.97 Å, 1 Mg at 1.98 Å, 3 Eu at 2.51–2.61 Å
O ×2; neighbours 2 Fe at 1.89–2.00 Å, 2 Eu at 2.36 Å
O ×2; neighbours 1 Fe at 1.90 Å, 2 Mg at 2.02 Å, 1 Eu at 2.44 Å
O ×2; neighbours 1 Mg at 1.94 Å, 2 Fe at 2.04 Å, 2 Eu at 2.51–2.75 Å
O ×2; neighbours 1 Fe at 1.87 Å, 3 Eu at 2.39–2.44 Å
Volume 155.0 Å³ per formula unit, formation energy -2255 kJ/mol

---

LiBa2OsO6
Space group Fm-3m (No. 225), 40 atoms in the conventional cell
Cell: a = 8.045 Å
Ba ×8; neighbours 12 O at 2.85 Å
Li ×4; neighbours 6 O at 2.14 Å
Os ×4; neighbours 6 O at 1.89 Å
O ×24; neighbours 1 Os at 1.89 Å, 1 Li at 2.14 Å, 4 Ba at 2.85 Å
Volume 130.2 Å³ per formula unit, formation energy -2140 kJ/mol

---

RbSb4S7O
Space group P2_1/c (No. 14), 52 atoms in the conventional cell
Cell: a = 7.016 Å, b = 25.411 Å, c = 9.798 Å, β = 126.97 °
Rb ×4; neighbours 1 O at 2.68 Å, 6 S at 3.31–3.80 Å
Sb ×4; neighbours 3 S at 2.47–2.50 Å
Sb ×4; neighbours 3 S at 2.46–2.51 Å
Sb ×4; neighbours 3 S at 2.41–2.68 Å
Sb ×4; neighbours 3 S at 2.40–2.50 Å
S ×4; neighbours 1 O at 1.50 Å, 1 S at 2.22 Å, 1 Sb at 2.68 Å
S ×4; neighbours 2 Sb at 2.42–2.51 Å, 2 Rb at 3.41–3.80 Å
S ×4; neighbours 1 Sb at 2.40 Å
S ×4; neighbours 2 Sb at 2.48 Å, 1 Rb at 3.31 Å
S ×4; neighbours 2 Sb at 2.41–2.50 Å, 1 Rb at 3.46 Å
S ×4; neighbours 2 Sb at 2.48–2.50 Å, 1 Rb at 3.46 Å
S ×4; neighbours 2 Sb at 2.46 Å, 1 Rb at 3.46 Å
O ×4; neighbours 1 S at 1.50 Å, 1 Rb at 2.68 Å
Volume 348.9 Å³ per formula unit, formation energy -637 kJ/mol